## Relaxed crystal structures (computed, ±1.2 kcal/mol per atom)

BaIr2P2
Space group I4/mmm (No. 139), 10 atoms in the conventional cell
Cell: a = 3.938 Å, c = 12.482 Å
Ba ×2 at 0.0000 0.0000 0.0000
P ×4 at 0.5000 0.5000 0.1463
Ir ×4 at 0.5000 0.0000 0.2500
Volume 96.8 Å³ per formula unit, formation energy -98 kcal/mol
Same arrangement of atoms: EuCo2P2, EuCo2As2

BaIr2Si2
Space group P2_1/c (No. 14), 20 atoms in the conventional cell
Cell: a = 7.909 Å, b = 6.618 Å, c = 7.726 Å, β = 92.18 °
Ba ×4 at 0.2338 0.6175 0.9992
Si ×4 at 0.9274 0.5805 0.6288
Si ×4 at 0.5622 0.8510 0.8114
Ir ×4 at 0.6226 0.6047 0.6111
Ir ×4 at 0.8609 0.8318 0.8311
Volume 101.0 Å³ per formula unit, formation energy -93 kcal/mol